# Mixtures of solids and their lowest-energy products at 0 K (computed)

PmI3 + AsI3: no products of lower energy found

HfI4 + In: no products of lower energy found

---

PmI3 + PdI2: no products of lower energy found
WCl6 + RhCl3: no products of lower energy found
In2O3 + Au2O3: no products of lower energy found
Rb2O + 2 PuO2 → Rb2Pu2O5   -2 ± 3 kcal/mol
3 TiI4 + 4 Er → 3 Ti + 4 ErI3   -277 ± 9 kcal/mol
LuN + Ce: no products of lower energy found

---

PmI3 + Co: no products of lower energy found
33 Cs2O + 22 Ga ⟶ 25 Cs + Cs8Ga11 + 11 Cs3GaO3   -641 ± 18 kcal/mol
P2Se5 + Y2Se3 ⟶ 2 Se + 2 PSe + 2 YSe2   -3 ± 11 kcal/mol
P3N5 + 8 Tm ⟶ 5 TmN + 3 TmP   -642 ± 30 kcal/mol
9 GeF4 + 4 Bi ⟶ 4 BiF3 + 3 Ge3F8   -31 ± 18 kcal/mol
LaBr3 + YbBr3: no products of lower energy found